Relaxed crystal structure (computed, ±0.03 eV/atom)

Li2MnFe2P3O12
Space group P1 (No. 1), 40 atoms in the conventional cell
Cell: a = 8.277 Å, b = 8.478 Å, c = 8.486 Å, α = 61.10 °, β = 61.04 °, γ = 61.88 °
Li ×1 at 0.0009 0.8935 0.9863; neighbours 6 O at 2.06–2.41 Å
Li ×1 at 0.4490 0.1190 0.5280; neighbours 5 O at 1.97–2.20 Å
Li ×1 at 0.5535 0.3762 0.8520; neighbours 4 O at 2.01–2.34 Å
Li ×1 at 0.6012 0.7029 0.1100; neighbours 4 O at 2.00–2.08 Å
Mn ×1 at 0.2478 0.4947 0.2523; neighbours 6 O at 2.12–2.40 Å
Mn ×1 at 0.7749 0.0261 0.6613; neighbours 6 O at 2.14–2.42 Å
Fe ×1 at 0.8063 0.6509 0.3952; neighbours 6 O at 1.92–2.13 Å
Fe ×1 at 0.1991 0.8480 0.6084; neighbours 6 O at 1.91–2.12 Å
Fe ×1 at 0.2900 0.1514 0.9126; neighbours 6 O at 1.98–2.47 Å
Fe ×1 at 0.7096 0.3147 0.1250; neighbours 6 O at 1.98–2.38 Å
P ×1 at 0.9776 0.9545 0.3099; neighbours 4 O at 1.52–1.55 Å
P ×1 at 0.9961 0.2572 0.6916; neighbours 4 O at 1.51–1.56 Å
P ×1 at 0.0184 0.5504 0.9879; neighbours 4 O at 1.50–1.57 Å
P ×1 at 0.4898 0.4643 0.4994; neighbours 4 O at 1.51–1.55 Å
P ×1 at 0.4868 0.7508 0.8088; neighbours 4 O at 1.53–1.55 Å
P ×1 at 0.5111 0.0270 0.2121; neighbours 4 O at 1.52–1.55 Å
O ×1 at 0.3894 0.9858 0.4258; neighbours 1 P at 1.54 Å, 1 Fe at 1.97 Å, 1 Li at 2.04 Å
O ×1 at 0.3043 0.6112 0.5666; neighbours 1 P at 1.51 Å, 1 Fe at 1.91 Å
O ×1 at 0.0016 0.7443 0.3682; neighbours 1 P at 1.54 Å, 1 Fe at 1.99 Å, 1 Mn at 2.37 Å
O ×1 at 0.2812 0.8058 0.8115; neighbours 1 P at 1.53 Å, 1 Fe at 1.97 Å, 1 Li at 2.06 Å
O ×1 at 0.7619 0.0758 0.3712; neighbours 1 P at 1.55 Å, 1 Fe at 2.15 Å, 1 Li at 2.20 Å, 1 Mn at 2.34 Å
O ×1 at 0.0576 0.9724 0.4280; neighbours 1 P at 1.53 Å, 1 Fe at 1.96 Å, 1 Mn at 2.23 Å
O ×1 at 0.9933 0.4003 0.4906; neighbours 1 P at 1.55 Å, 1 Fe at 2.00 Å, 1 Mn at 2.25 Å
O ×1 at 0.9788 0.0733 0.7097; neighbours 1 P at 1.56 Å, 1 Fe at 2.12 Å, 1 Li at 2.14 Å, 1 Mn at 2.16 Å
O ×1 at 0.6467 0.5619 0.3719; neighbours 1 P at 1.53 Å, 1 Fe at 1.92 Å, 1 Li at 2.08 Å
O ×1 at 0.9826 0.7400 0.8219; neighbours 1 P at 1.56 Å, 1 Fe at 2.03 Å, 1 Li at 2.41 Å, 1 Mn at 2.42 Å
O ×1 at 0.4639 0.3944 0.3772; neighbours 1 P at 1.55 Å, 1 Li at 2.08 Å, 1 Mn at 2.14 Å, 1 Fe at 2.25 Å
O ×1 at 0.6290 0.6589 0.6548; neighbours 1 P at 1.53 Å, 1 Fe at 1.98 Å, 1 Li at 2.34 Å
O ×1 at 0.8199 0.3226 0.8492; neighbours 1 P at 1.51 Å, 1 Li at 2.02 Å, 1 Fe at 2.04 Å
O ×1 at 0.0240 0.6053 0.1368; neighbours 1 P at 1.57 Å, 1 Li at 2.10 Å, 1 Mn at 2.12 Å, 1 Fe at 2.13 Å
O ×1 at 0.5520 0.2916 0.6665; neighbours 1 P at 1.55 Å, 1 Li at 2.03 Å, 1 Mn at 2.14 Å, 1 Fe at 2.47 Å
O ×1 at 0.8450 0.4868 0.0646; neighbours 1 P at 1.50 Å, 1 Fe at 1.98 Å, 1 Li at 2.00 Å
O ×1 at 0.5304 0.9283 0.7678; neighbours 1 P at 1.55 Å, 1 Li at 2.08 Å, 1 Mn at 2.16 Å, 1 Fe at 2.32 Å
O ×1 at 0.4892 0.6127 0.0107; neighbours 1 P at 1.54 Å, 1 Li at 2.05 Å, 1 Mn at 2.27 Å, 1 Fe at 2.38 Å
O ×1 at 0.4517 0.9800 0.0995; neighbours 1 P at 1.52 Å, 1 Li at 2.05 Å, 1 Fe at 2.10 Å
O ×1 at 0.7234 0.9037 0.1959; neighbours 1 P at 1.54 Å, 1 Fe at 2.04 Å, 1 Li at 2.11 Å
O ×1 at 0.1907 0.2164 0.7018; neighbours 1 P at 1.52 Å, 1 Li at 1.97 Å, 1 Fe at 2.06 Å
O ×1 at 0.4912 0.2400 0.1346; neighbours 1 P at 1.55 Å, 1 Li at 2.01 Å, 1 Fe at 2.14 Å, 1 Mn at 2.40 Å
O ×1 at 0.2107 0.3998 0.9391; neighbours 1 P at 1.51 Å, 1 Fe at 1.98 Å
O ×1 at 0.0698 0.0300 0.0950; neighbours 1 P at 1.52 Å, 1 Fe at 2.07 Å, 1 Li at 2.16 Å
Volume 216.9 Å³ per formula unit, formation energy -2.360 eV/atom

Relaxed crystal structure (±0.03 eV per atom)

### Li2MnFeP2O8
Space group Pmc2_1 (No. 26), 28 atoms in the conventional cell
Cell: a = 6.011 Å, b = 4.682 Å, c = 10.322 Å
Li ×4; neighbours 6 O at 2.07–2.18 Å
Mn ×2; neighbours 6 O at 2.11–2.26 Å
Fe ×2; neighbours 6 O at 2.06–2.23 Å
P ×2; neighbours 4 O at 1.52–1.55 Å
P ×2; neighbours 4 O at 1.52–1.55 Å
O ×2; neighbours 1 P at 1.53 Å, 2 Li at 2.07 Å, 1 Mn at 2.12 Å
O ×2; neighbours 1 P at 1.52 Å, 2 Li at 2.18 Å, 1 Fe at 2.20 Å
O ×2; neighbours 1 P at 1.52 Å, 2 Li at 2.17 Å, 1 Mn at 2.21 Å
O ×2; neighbours 1 P at 1.54 Å, 2 Li at 2.08 Å, 1 Fe at 2.11 Å
O ×4; neighbours 1 P at 1.55 Å, 1 Mn at 2.11 Å, 1 Li at 2.12 Å, 1 Fe at 2.23 Å
O ×4; neighbours 1 P at 1.55 Å, 1 Fe at 2.06 Å, 1 Li at 2.17 Å, 1 Mn at 2.26 Å
Volume 145.2 Å³ per formula unit, formation energy -34.81 eV per formula unit